Lowest-energy products of mixtures of solids, 0 K (calculated)

9 IrS2 + 12 Eu → 5 Ir + 12 EuS + 2 Ir2S3
Formation energies (kcal/mol): IrS2 -31.8; Eu 0.0; Ir 0.0; EuS -114.3; Ir2S3 -52.2.
ΔE = 5×(0.0) + 12×(-114.3) + 2×(-52.2) − 9×(-31.8) − 12×(0.0) ≈ -1190 ± 30 kcal/mol

MnSe + As2Se3: no products of lower energy found

CeSe2 + PuSe2: no products of lower energy found

3 PuSe2 + 4 Dy → Pu + 4 DySe + 2 PuSe
Formation energies (kcal/mol): PuSe2 -117; Dy 0; Pu 0; DySe -95; PuSe -88.
ΔE = 1×(0) + 4×(-95) + 2×(-88) − 3×(-117) − 4×(0) = -205 ± 11 kcal/mol

2 MnTe + 3 Pt ⟶ 2 MnPt + PtTe2   −111 ± 30 kJ/mol
19 CuTe + 19 Hg ⟶ Cu7Hg6 + 6 Cu2Te + 13 HgTe   −307 ± 150 kJ/mol
3 MnF2 + 2 UF6 ⟶ 3 MnF3 + U2F9   −118 ± 16 kJ/mol

AcCl3 + EuCl2: no products of lower energy found

2 RbF + ZrF4 → Rb2ZrF6
Formation energies (kJ/mol): RbF −557.6; ZrF4 −1918.8; Rb2ZrF6 −3163.0.
ΔE = 1×(−3163.0) − 2×(−557.6) − 1×(−1918.8) ≈ −129 ± 6 kJ/mol

CsCl + OsCl4: no products of lower energy found